## Isostructural AMnSi2, A = Cr, Fe, Co and Ni, P2_1 (No. 4) (computed, from a machine-learned potential, ±0.05 eV/atom)

{"compound": "CrMnSi2", "a (Å)": "4.577", "b (Å)": "4.551", "c (Å)": "4.580", "β (°)": "90.3", "volume per formula unit (Å³)": "47.7", "A–Si distance (Å)": "2.32", "energy of formation (eV/atom)": "-0.297"}
{"compound": "FeMnSi2", "a (Å)": "4.485", "b (Å)": "4.474", "c (Å)": "4.489", "β (°)": "90.3", "volume per formula unit (Å³)": "45.0", "A–Si distance (Å)": "2.26", "energy of formation (eV/atom)": "-0.370"}
{"compound": "CoMnSi2", "a (Å)": "4.489", "b (Å)": "4.442", "c (Å)": "4.493", "β (°)": "90.3", "volume per formula unit (Å³)": "44.8", "A–Si distance (Å)": "2.28", "energy of formation (eV/atom)": "-0.425"}
{"compound": "NiMnSi2", "a (Å)": "4.495", "b (Å)": "4.484", "c (Å)": "4.513", "β (°)": "90.5", "volume per formula unit (Å³)": "45.5", "A–Si distance (Å)": "2.32", "energy of formation (eV/atom)": "-0.408"}

---

## Isostructural QNiP, Q = Sc, Ti, V and Mn, Pnma (No. 62) (±1.2 kcal/mol per atom)

compound  a (Å)  b (Å)  c (Å)  Q–P distance (Å)  energy of formation (kcal/mol)
ScNiP     6.313  3.716  7.076  2.64              -89
TiNiP     6.040  3.558  6.915  2.53              -77
VNiP      5.887  3.481  6.814  2.44              -56
MnNiP     5.937  3.494  6.791  2.43              -42

---

## Isostructural ANiP, A = V, Nb and Ta, Pnma (No. 62) (±0.05 eV per atom)

compound  a (Å)  b (Å)  c (Å)  volume per formula unit (Å³)  A–P distance (Å)  formation energy from the elements (eV per formula unit)
VNiP      5.887  3.481  6.814  34.9                          2.44              -2.42
NbNiP     6.095  3.575  7.071  38.5                          2.58              -2.78
TaNiP     6.070  3.553  7.094  38.2                          2.58              -2.51

---

## Isostructural RPt3, R = Cr, Mn, Fe, Ni and Zn, Pm-3m (No. 221) (±5 kJ/mol per atom)

| compound | a (Å) | volume per formula unit (Å³) | R–Pt distance (Å) | energy of formation (kJ/mol) |
| --- | --- | --- | --- | --- |
| CrPt3 | 3.865 | 57.8 | 2.73 | -104 |
| MnPt3 | 3.886 | 58.7 | 2.75 | -173 |
| FePt3 | 3.858 | 57.4 | 2.73 | -97 |
| NiPt3 | 3.826 | 56.0 | 2.71 | -40 |
| ZnPt3 | 3.870 | 58.0 | 2.74 | -135 |

---

## Isostructural GSiO4, G = Cr, Mo and W, Ia-3d (No. 230) (±0.7 kcal/mol per atom)

| compound | a (Å) | G–O distance (Å) | formation energy from the elements (kcal/mol) |
| --- | --- | --- | --- |
| CrSiO4 | 10.954 | 2.07 | -287 |
| MoSiO4 | 11.243 | 2.14 | -305 |
| WSiO4 | 11.268 | 2.15 | -299 |

---

## Isostructural QTiP3O12, Q = Cr, Mo and W, Cc (No. 9)

CrTiP3O12: a 14.420 Å; b 8.460 Å; c 8.467 Å; β 124.2 °; volume per formula unit 213.7 Å³; Q–O distance 1.72 Å; formation energy -933 kcal/mol. MoTiP3O12: a 14.721 Å; b 8.581 Å; c 8.674 Å; β 124.2 °; volume per formula unit 226.5 Å³; Q–O distance 1.84 Å; formation energy -980 kcal/mol. WTiP3O12: a 14.757 Å; b 8.582 Å; c 8.709 Å; β 124.2 °; volume per formula unit 228.0 Å³; Q–O distance 1.87 Å; formation energy -996 kcal/mol.